Polymorphs of Na3Cl2 (computed, machine-learned potential, ±0.8 kcal/mol)

a) P4/m, 117.9 Å³ per formula unit, relative energy 7.9 kcal/mol
   Na: 6 Cl at 2.83–3.36 Å
   Na: 8 Cl at 3.06 Å
   Na: 2 Na at 3.62 Å
   Cl: 8 Na at 2.83–3.36 Å
b) P2/m, 120.7 Å³ per formula unit, relative energy 0.0 kcal/mol
   Na: 8 Cl at 2.99 Å
   Na: 4 Cl at 2.94 Å
   Cl: 8 Na at 2.94–3.00 Å

Polymorphs of Na2Cl (±7 meV/atom)

1) P1, 93.6 Å³ per formula unit, relative energy 48 meV/atom; a = 3.653 Å, b = 6.685 Å, c = 7.668 Å, α = 90.4 °, β = 90.3 °, γ = 90.0 °
   Na (0.999, 0.062, 0.497): 1 Cl at 2.72 Å
   Na (0.499, 0.997, 0.969): 4 Cl at 2.70–2.78 Å
   Na (0.502, 0.497, 0.198): 4 Cl at 2.73–2.82 Å
   Na (0.498, 0.564, 0.701): 2 Cl at 2.88 Å
   Cl (0.002, 0.195, 0.163): 5 Na at 2.70–2.73 Å
   Cl (1.000, 0.684, 0.972): 6 Na at 2.78–2.89 Å

2) P4/mmm, 78.2 Å³ per formula unit, relative energy 37 meV/atom; a = 3.477 Å, c = 12.928 Å
   Na (0.000, 0.000, 0.239): 4 Cl at 2.96 Å
   Na (0.000, 0.000, 0.500): 8 Cl at 3.01 Å
   Na (0.500, 0.500, 0.000): 4 Na at 3.48 Å
   Cl (0.500, 0.500, 0.366): 8 Na at 2.96–3.01 Å

3) R-3m, 85.5 Å³ per formula unit, relative energy 0 meV/atom; a = 3.852 Å, c = 19.959 Å
   Na (0.667, 0.333, 0.085): 3 Cl at 2.80 Å
   Cl (0.667, 0.333, 0.333): 6 Na at 2.80 Å